# Relaxed crystal structures (computed, ±0.7 kcal/mol per atom)

### K2NaMgVOF5
Space group Cm (No. 8), 22 atoms in the conventional cell
Cell: a = 8.395 Å, b = 9.730 Å, c = 6.009 Å, β = 134.29 °
K ×4 at 0.4334 0.3136 0.3858; neighbours 1 O at 2.54 Å, 6 F at 2.64–3.41 Å
Na ×2 at 0.9979 0.5000 0.0011; neighbours 5 F at 2.14–2.76 Å, 1 O at 2.19 Å
Mg ×2 at 0.5230 0.0000 0.5464; neighbours 1 O at 1.84 Å, 3 F at 1.90–1.97 Å
V ×2 at 0.0049 0.0000 0.0114; neighbours 1 O at 2.03 Å, 5 F at 2.09–2.13 Å
O ×2 at 0.2455 0.5000 0.9748; neighbours 1 Mg at 1.84 Å, 1 V at 2.03 Å, 1 Na at 2.19 Å, 2 K at 2.54 Å
F ×4 at 0.0254 0.2169 0.0331; neighbours 1 V at 2.11 Å, 3 K at 2.64–3.41 Å, 1 Na at 2.76 Å
F ×2 at 0.2426 0.5000 0.5173; neighbours 1 Mg at 1.97 Å, 1 V at 2.13 Å, 1 Na at 2.22 Å, 2 K at 2.87 Å
F ×2 at 0.2661 0.0000 0.4967; neighbours 1 Mg at 1.96 Å, 1 V at 2.09 Å, 1 Na at 2.18 Å, 2 K at 2.99 Å
F ×2 at 0.3001 0.0000 0.1039; neighbours 1 Mg at 1.90 Å, 1 V at 2.13 Å, 1 Na at 2.14 Å, 2 K at 3.28 Å
Volume 175.7 Å³ per formula unit, formation energy -694 kcal/mol

### KMnF3
Space group P2_1/m (No. 11), 20 atoms in the conventional cell
Cell: a = 5.870 Å, b = 8.322 Å, c = 5.878 Å, β = 90.13 °
K ×2 at 0.9853 0.2500 0.5028; neighbours 12 F at 2.71–3.28 Å
K ×2 at 0.4848 0.2500 0.9987; neighbours 12 F at 2.69–3.25 Å
Mn ×2 at 0.0000 0.0000 0.0000; neighbours 6 F at 2.09 Å
Mn ×2 at 0.5000 0.0000 0.5000; neighbours 6 F at 2.09 Å
F ×2 at 0.0102 0.2500 0.0413; neighbours 2 Mn at 2.10 Å, 4 K at 2.72–3.17 Å
F ×2 at 0.4998 0.2500 0.4584; neighbours 2 Mn at 2.09 Å, 4 K at 2.70–3.18 Å
F ×4 at 0.7244 0.0239 0.7756; neighbours 2 Mn at 2.09 Å, 4 K at 2.69–3.28 Å
F ×4 at 0.2242 0.0188 0.7243; neighbours 2 Mn at 2.10 Å, 4 K at 2.71–3.25 Å
Volume 71.8 Å³ per formula unit, formation energy -353 kcal/mol

### KMnF3
Space group Pnma (No. 62), 20 atoms in the conventional cell
Cell: a = 5.868 Å, b = 8.321 Å, c = 5.880 Å
K ×4 at 0.9848 0.7500 0.0021; neighbours 12 F at 2.70–3.27 Å
Mn ×4 at 0.0000 0.5000 0.5000; neighbours 6 F at 2.09 Å
F ×8 at 0.7242 0.9785 0.2758; neighbours 2 Mn at 2.10 Å, 4 K at 2.70–3.27 Å
F ×4 at 0.5052 0.7500 0.9582; neighbours 2 Mn at 2.09 Å, 4 K at 2.71–3.18 Å
Volume 71.8 Å³ per formula unit, formation energy -353 kcal/mol

### K2NaMnF6
Space group I4/mmm (No. 139), 20 atoms in the conventional cell
Cell: a = 5.736 Å, c = 8.509 Å
K ×4 at 0.5000 0.0000 0.2500; neighbours 12 F at 2.87–2.94 Å
Na ×2 at 0.5000 0.5000 0.0000; neighbours 6 F at 2.20 Å
Mn ×2 at 0.5000 0.5000 0.5000; neighbours 6 F at 1.85–2.05 Å
F ×8 at 0.7286 0.2714 0.5000; neighbours 1 Mn at 1.85 Å, 1 Na at 2.20 Å, 4 K at 2.94 Å
F ×4 at 0.5000 0.5000 0.2585; neighbours 1 Mn at 2.05 Å, 1 Na at 2.20 Å, 4 K at 2.87 Å
Volume 140.0 Å³ per formula unit, formation energy -693 kcal/mol

### K2MnOF5
Space group Cmcm (No. 63), 36 atoms in the conventional cell
Cell: a = 9.369 Å, b = 7.480 Å, c = 7.927 Å
K ×8 at 0.2662 0.2364 0.2500; neighbours 8 F at 2.66–3.39 Å, 2 O at 2.93–3.10 Å
Mn ×4 at 0.5000 0.5000 0.5000; neighbours 6 F at 1.84–2.08 Å
O ×4 at 0.5000 0.9431 0.2500; neighbours 4 K at 2.93–3.10 Å
F ×8 at 0.2003 0.0000 0.5000; neighbours 1 Mn at 1.88 Å, 4 K at 2.73–2.81 Å
F ×8 at 0.5000 0.7371 0.9394; neighbours 1 Mn at 1.84 Å, 2 K at 2.66 Å
F ×4 at 0.5000 0.5826 0.2500; neighbours 2 Mn at 2.08 Å, 4 K at 2.75–3.39 Å
Volume 138.9 Å³ per formula unit, formation energy -490 kcal/mol

### K2Mn2P2O7F2
Space group Pbcn (No. 60), 60 atoms in the conventional cell
Cell: a = 6.866 Å, b = 11.240 Å, c = 10.562 Å
K ×8 at 0.4975 0.8259 0.0630; neighbours 2 F at 2.53–2.62 Å, 6 O at 2.82–3.14 Å
Mn ×4 at 0.5000 0.6661 0.7500; neighbours 2 F at 2.06 Å, 4 O at 2.17–2.23 Å
Mn ×4 at 0.0000 0.0000 0.0000; neighbours 2 F at 2.08 Å, 4 O at 2.18 Å
P ×8 at 0.7848 0.5778 0.2502; neighbours 4 O at 1.51–1.63 Å
O ×4 at 0.0000 0.5173 0.2500; neighbours 2 P at 1.63 Å, 2 K at 2.92 Å
O ×8 at 0.7775 0.9124 0.6135; neighbours 1 P at 1.51 Å, 1 Mn at 2.18 Å, 2 K at 2.83–3.14 Å
O ×8 at 0.1982 0.6971 0.1844; neighbours 1 P at 1.51 Å, 1 Mn at 2.17 Å, 2 K at 2.82–2.97 Å
O ×8 at 0.6734 0.5147 0.8273; neighbours 1 P at 1.53 Å, 2 Mn at 2.18–2.23 Å, 1 K at 3.08 Å
F ×8 at 0.1224 0.8451 0.4279; neighbours 2 Mn at 2.06–2.08 Å, 2 K at 2.53–2.62 Å
Volume 203.8 Å³ per formula unit, formation energy -930 kcal/mol

---

# Relaxed crystal structures (±0.03 eV/atom)

K2MnSO4F3
Space group Pbcn (No. 60), 44 atoms in the conventional cell
Cell: a = 10.677 Å, b = 8.334 Å, c = 7.228 Å
K ×8 at 0.3088 0.3262 0.6922; neighbours 5 O at 2.67–3.47 Å, 4 F at 2.72–2.95 Å
Mn ×4 at 0.0000 0.5000 0.5000; neighbours 4 F at 1.82–2.05 Å, 2 O at 1.98 Å
S ×4 at 0.0000 0.8100 0.2500; neighbours 4 O at 1.45–1.50 Å
O ×8 at 0.0977 0.9046 0.3370; neighbours 1 S at 1.45 Å, 3 K at 2.67–3.14 Å
O ×8 at 0.0617 0.7032 0.1096; neighbours 1 S at 1.50 Å, 1 Mn at 1.98 Å, 2 K at 2.72–3.47 Å
F ×8 at 0.3369 0.0585 0.4729; neighbours 1 Mn at 1.82 Å, 3 K at 2.73–2.95 Å
F ×4 at 0.5000 0.1160 0.7500; neighbours 2 Mn at 2.05 Å, 2 K at 2.72 Å
Volume 160.8 Å³ per formula unit, formation energy -2.414 eV/atom

Rb2KMnF6
Space group I4/mmm (No. 139), 20 atoms in the conventional cell
Cell: a = 6.125 Å, c = 9.088 Å
K ×2 at 0.0000 0.0000 0.5000; neighbours 6 F at 2.47 Å
Rb ×4 at 0.5000 0.0000 0.7500; neighbours 12 F at 3.07–3.15 Å
Mn ×2 at 0.0000 0.0000 0.0000; neighbours 6 F at 1.86–2.06 Å
F ×4 at 0.5000 0.5000 0.7271; neighbours 1 Mn at 2.06 Å, 1 K at 2.48 Å, 4 Rb at 3.07 Å
F ×8 at 0.2856 0.2856 0.5000; neighbours 1 Mn at 1.86 Å, 1 K at 2.47 Å, 4 Rb at 3.15 Å
Volume 170.5 Å³ per formula unit, formation energy -2.981 eV/atom